TiSb polymorphs (computed, ±7 meV/atom)

a) P6_3/mmc, 43.4 Å³ per formula unit, energy above the lowest 284 meV/atom
   Ti: 6 Sb at 2.80 Å, 6 Ti at 3.75 Å
   Sb: 6 Ti at 2.80 Å

b) P6_3/mmc, 43.3 Å³ per formula unit, energy above the lowest 0 meV/atom
   Ti: 6 Sb at 2.79 Å, 2 Ti at 3.12 Å
   Sb: 6 Ti at 2.79 Å


TiNiSb polymorphs (±0.5 kcal/mol)

1) F-43m, 51.4 Å³ per formula unit, energy above the lowest 0.0 kcal/mol
   Ti: 4 Ni at 2.56 Å, 6 Sb at 2.95 Å
   Ni: 4 Sb at 2.56 Å, 4 Ti at 2.56 Å
   Sb: 4 Ni at 2.56 Å, 6 Ti at 2.95 Å

2) F-43m, 57.6 Å³ per formula unit, energy above the lowest 35.4 kcal/mol
   Ti: 4 Ni at 2.65 Å, 4 Sb at 2.65 Å
   Ni: 4 Ti at 2.65 Å, 6 Sb at 3.07 Å
   Sb: 4 Ti at 2.65 Å, 6 Ni at 3.07 Å


Crystal structure (±0.05 eV per atom)

Mg6TiSb
Space group Amm2 (No. 38), 16 atoms in the conventional cell
Cell: a = 5.179 Å, b = 6.003 Å, c = 10.992 Å
Mg ×4 at 0.0000 0.2480 0.4190; neighbours 8 Mg at 2.98–3.15 Å, 2 Ti at 3.11–3.15 Å, 2 Sb at 3.13 Å
Mg ×4 at 0.5000 0.7582 0.0799; neighbours 8 Mg at 2.90–3.19 Å, 2 Ti at 3.13 Å, 2 Sb at 3.17 Å
Mg ×2 at 0.5000 0.0000 0.3284; neighbours 10 Mg at 3.00–3.17 Å, 2 Ti at 3.12 Å
Mg ×2 at 0.5000 0.5000 0.3333; neighbours 10 Mg at 3.00–3.19 Å, 2 Sb at 3.16 Å
Ti ×2 at 0.0000 0.0000 0.1707; neighbours 2 Sb at 3.00 Å, 10 Mg at 3.11–3.15 Å
Sb ×2 at 0.0000 0.5000 0.1693; neighbours 2 Ti at 3.00 Å, 10 Mg at 3.13–3.17 Å
Volume 170.9 Å³ per formula unit, formation energy −0.15 eV per formula unit